Average voltages against Mg, lowest structures at 0 K (calculated, from a machine-learned potential, ±0.12 V)

composition without Mg  step            Mg per unit of it  voltage against Mg metal (V)
Ni2P                    Ni2P to MgNi2P  0 to 1             0.38

Average voltages against Mg, lowest structures at 0 K (±0.13 V)

| composition without Mg | step | Mg per unit of it | voltage against Mg metal (V) |
| --- | --- | --- | --- |
| FeMoClO4 | FeMoClO4 to MgFe2Mo2Cl2O8 | 0 to 0.5 | 2.49 |
| MoCl4O | MoCl4O to MgMo2Cl8O2 | 0 to 0.5 | 2.92 |
| BaBiF7 | BaBiF7 to BaMgBiF7 | 0 to 1 | 4.76 |
| BaMoF7 | BaMoF7 to BaMgMoF7 | 0 to 1 | 3.45 |
| Ba2CuFe2F14 | Ba2CuFe2F14 to Ba2MgCuFe2F14 | 0 to 1 | 6.02 |
| Ba2CuMn2F14 | Ba2CuMn2F14 to Ba2MgCuMn2F14 | 0 to 1 | 4.52 |

Average voltages against Mg, lowest structures at 0 K (±0.12 V)

| composition without Mg | step | Mg per unit of it | voltage against Mg metal (V) |
| --- | --- | --- | --- |
| RbCrF6 | RbCrF6 to RbMgCrF6 | 0 to 1 | 5.30 |
| SnF4 | SnF4 to MgSnF4 | 0 to 1 | 2.77 |
| VF5 | VF5 to MgVF5 | 0 to 1 | 4.22 |
| WF6 | WF6 to MgWF6 | 0 to 1 | 2.66 |
| KFe2P3O8F6 | KFe2P3O8F6 to K2MgFe4P6O16F12 | 0 to 0.5 | 2.67 |
| KNiIO6 | KNiIO6 to KMgNiIO6 | 0 to 1 | 3.43 |

composition without Mg,step,Mg per unit of it,voltage against Mg metal (V)
NaNiIO6,NaNiIO6 to NaMgNiIO6,0 to 1,3.46
Ta2N3,Ta2N3 to MgTa2N3,0 to 1,1.19
BaCoO3,BaCoO3 to BaMgCoO3,0 to 1,2.11